# Crystal structure (calculated, ±3 kJ/mol per atom)

### CdCeAsO
Space group P4/nmm (No. 129), 8 atoms in the conventional cell, origin choice 2
Cell: a = 4.171 Å, c = 9.077 Å
Ce ×2 at 0.2500 0.2500 0.8751; neighbours 4 O at 2.37 Å, 5 As at 3.37–3.90 Å, 4 Cd at 3.99 Å
Cd ×2 at 0.2500 0.7500 0.5000; neighbours 4 As at 2.74 Å, 4 Cd at 2.95 Å, 4 Ce at 3.99 Å
As ×2 at 0.7500 0.7500 0.6958; neighbours 4 Cd at 2.74 Å, 5 Ce at 3.37–3.90 Å
O ×2 at 0.2500 0.7500 0.0000; neighbours 4 Ce at 2.37 Å
Volume 79.0 Å³ per formula unit, formation energy -768 kJ/mol
Same arrangement of atoms: LaMnSbO, CeMnSbO, ZnGdAsO